## Relaxed crystal structures (computed, ±0.05 eV per atom)

LaS
Space group Fm-3m (No. 225), 8 atoms in the conventional cell
Cell: a = 5.832 Å
La ×4; neighbours 6 S at 2.92 Å
S ×4; neighbours 6 La at 2.92 Å
Volume 49.6 Å³ per formula unit, formation energy -4.77 eV per formula unit
Same arrangement of atoms: CuCl, HgSe, PrO, PbTe

MgAlBi12O20
Space group P1 (No. 1), 34 atoms in the conventional cell
Cell: a = 8.766 Å, b = 8.859 Å, c = 8.865 Å, α = 109.74 °, β = 109.28 °, γ = 108.67 °
Mg ×1; neighbours 5 O at 1.98–2.03 Å
Al ×1; neighbours 4 O at 1.75–1.79 Å
Bi ×1; neighbours 5 O at 2.12–2.78 Å
Bi ×1; neighbours 4 O at 2.05–2.58 Å
Bi ×1; neighbours 4 O at 2.11–2.42 Å
Bi ×1; neighbours 5 O at 2.07–2.68 Å
Bi ×1; neighbours 5 O at 2.11–2.61 Å
Bi ×1; neighbours 5 O at 2.09–2.56 Å
Bi ×1; neighbours 5 O at 2.11–2.75 Å
Bi ×1; neighbours 4 O at 2.06–2.45 Å
Bi ×1; neighbours 4 O at 2.06–2.53 Å
Bi ×1; neighbours 5 O at 2.16–2.53 Å
Bi ×1; neighbours 4 O at 2.13–2.52 Å
Bi ×1; neighbours 6 O at 2.12–2.92 Å
O ×1; neighbours 1 Al at 1.79 Å, 2 Bi at 2.23–2.40 Å
O ×1; neighbours 1 Al at 1.78 Å, 2 Bi at 2.18–2.56 Å
O ×1; neighbours 1 Al at 1.78 Å, 2 Bi at 2.17–2.53 Å
O ×1; neighbours 1 Al at 1.75 Å, 1 Mg at 1.98 Å, 2 Bi at 2.57–2.92 Å
O ×1; neighbours 1 Mg at 2.01 Å, 2 Bi at 2.12–2.23 Å
O ×1; neighbours 3 Bi at 2.05–2.51 Å
O ×1; neighbours 4 Bi at 2.11–2.73 Å
O ×1; neighbours 4 Bi at 2.16–2.78 Å
O ×1; neighbours 2 Bi at 2.07–2.11 Å
O ×1; neighbours 3 Bi at 2.09–2.83 Å
O ×1; neighbours 1 Mg at 2.01 Å, 2 Bi at 2.12–2.22 Å
O ×1; neighbours 3 Bi at 2.06–2.53 Å
O ×1; neighbours 4 Bi at 2.06–2.61 Å
O ×1; neighbours 3 Bi at 2.11–2.67 Å
O ×1; neighbours 4 Bi at 2.13–2.75 Å
O ×1; neighbours 1 Mg at 2.01 Å, 2 Bi at 2.12–2.27 Å
O ×1; neighbours 3 Bi at 2.17–2.22 Å
O ×1; neighbours 3 Bi at 2.11–2.52 Å
O ×1; neighbours 3 Bi at 2.17–2.32 Å
O ×1; neighbours 1 Mg at 2.03 Å, 3 Bi at 2.21–2.35 Å
Volume 534.7 Å³ per formula unit, formation energy -46.34 eV per formula unit

NpAlO3
Space group Pm-3m (No. 221), 5 atoms in the conventional cell
Cell: a = 3.740 Å
Np ×1; neighbours 12 O at 2.64 Å
Al ×1; neighbours 6 O at 1.87 Å
O ×3; neighbours 2 Al at 1.87 Å, 4 Np at 2.64 Å
Volume 52.3 Å³ per formula unit, formation energy -17.38 eV per formula unit
Same arrangement of atoms: RbPuO3, KMgF3, PbMoO3, KYO3

BiMoO5
Space group P2_1 (No. 4), 28 atoms in the conventional cell
Cell: a = 4.793 Å, b = 10.930 Å, c = 7.876 Å, β = 106.22 °
Bi ×2; neighbours 6 O at 2.02–2.20 Å
Bi ×2; neighbours 5 O at 2.08–2.90 Å
Mo ×2; neighbours 6 O at 1.67–2.41 Å
Mo ×2; neighbours 6 O at 1.69–2.37 Å
O ×2; neighbours 2 Mo at 2.01–2.21 Å, 1 Bi at 2.07 Å
O ×2; neighbours 2 Mo at 1.89–2.41 Å, 1 Bi at 2.20 Å
O ×2; neighbours 1 Mo at 1.67 Å
O ×2; neighbours 2 Bi at 2.02–2.08 Å
O ×2; neighbours 1 Mo at 1.85 Å, 1 Bi at 2.15 Å
O ×2; neighbours 1 Mo at 1.69 Å, 1 Bi at 2.90 Å
O ×2; neighbours 2 Mo at 1.85–2.37 Å, 1 Bi at 2.21 Å
O ×2; neighbours 3 Bi at 2.04–2.90 Å
O ×2; neighbours 2 Mo at 1.86–2.01 Å
O ×2; neighbours 1 Mo at 1.82 Å, 1 Bi at 2.08 Å
Volume 99.0 Å³ per formula unit, formation energy -10.29 eV per formula unit

AgRhH10N6O10
Space group P2_1/c (No. 14), 112 atoms in the conventional cell
Cell: a = 7.324 Å, b = 11.884 Å, c = 12.699 Å, β = 93.19 °
Ag ×4; neighbours 7 O at 2.43–2.70 Å
H ×4; neighbours 1 N at 1.02 Å
H ×4; neighbours 1 N at 1.01 Å
H ×4; neighbours 1 N at 1.02 Å
H ×4; neighbours 1 N at 1.02 Å
H ×4; neighbours 1 N at 1.02 Å
H ×4; neighbours 1 N at 1.02 Å
H ×4; neighbours 1 O at 0.97 Å
H ×4; neighbours 1 O at 0.97 Å
H ×4; neighbours 1 O at 0.97 Å
H ×4; neighbours 1 O at 0.96 Å
Rh ×4; neighbours 6 N at 2.02–2.07 Å
N ×4; neighbours 2 O at 1.23 Å, 1 Rh at 2.02 Å
N ×4; neighbours 2 O at 1.23 Å, 1 Rh at 2.04 Å
N ×4; neighbours 2 O at 1.23 Å, 1 Rh at 2.05 Å
N ×4; neighbours 2 O at 1.23 Å, 1 Rh at 2.04 Å
N ×4; neighbours 3 H at 1.01 Å, 1 Rh at 2.06 Å
N ×4; neighbours 3 H at 1.02 Å, 1 Rh at 2.07 Å
O ×4; neighbours 1 N at 1.24 Å, 1 Ag at 2.55 Å
O ×4; neighbours 1 N at 1.23 Å, 1 Ag at 2.58 Å
O ×4; neighbours 1 N at 1.23 Å
O ×4; neighbours 1 N at 1.24 Å, 1 Ag at 2.43 Å
O ×4; neighbours 1 N at 1.23 Å, 1 Ag at 2.63 Å
O ×4; neighbours 1 N at 1.24 Å, 1 Ag at 2.70 Å
O ×4; neighbours 1 N at 1.24 Å, 1 Ag at 2.47 Å
O ×4; neighbours 1 N at 1.23 Å, 1 Ag at 2.54 Å
O ×4; neighbours 2 H at 0.97 Å
O ×4; neighbours 2 H at 0.96 Å
Volume 275.9 Å³ per formula unit, formation energy -14.54 eV per formula unit

Nb2SiTe4
Space group P-1 (No. 2), 7 atoms in the conventional cell
Cell: a = 4.455 Å, b = 6.391 Å, c = 6.896 Å, α = 98.29 °, β = 107.60 °, γ = 90.55 °
Nb ×2; neighbours 1 Si at 2.61 Å, 2 Nb at 2.73–2.83 Å, 6 Te at 2.87–2.95 Å
Si ×1; neighbours 2 Nb at 2.61 Å, 4 Te at 2.74–2.76 Å
Te ×2; neighbours 1 Si at 2.74 Å, 3 Nb at 2.87–2.93 Å
Te ×2; neighbours 1 Si at 2.76 Å, 3 Nb at 2.87–2.95 Å
Volume 184.9 Å³ per formula unit, formation energy -1.84 eV per formula unit

* * *

## Relaxed crystal structure (±3 kJ/mol per atom)

K2CoS2O10
Space group P-1 (No. 2), 30 atoms in the conventional cell
Cell: a = 4.791 Å, b = 6.822 Å, c = 13.661 Å, α = 79.84 °, β = 81.68 °, γ = 71.91 °
K ×2 at 0.8639 0.9236 0.3269; neighbours 10 O at 2.64–3.30 Å
K ×2 at 0.7245 0.6543 0.8536; neighbours 10 O at 2.72–3.33 Å
Co ×1 at 0.5000 0.5000 0.5000; neighbours 6 O at 1.70–1.93 Å
Co ×1 at 0.0000 0.0000 0.0000; neighbours 6 O at 1.71–1.93 Å
S ×2 at 0.1115 0.3284 0.3942; neighbours 4 O at 1.44–1.52 Å
S ×2 at 0.4472 0.2357 0.8928; neighbours 4 O at 1.44–1.52 Å
O ×2 at 0.2716 0.1430 0.3493; neighbours 1 S at 1.45 Å, 3 K at 2.77–2.88 Å
O ×2 at 0.3111 0.4491 0.8525; neighbours 1 S at 1.44 Å, 2 K at 2.72–2.76 Å
O ×2 at 0.8170 0.2952 0.4370; neighbours 1 S at 1.52 Å, 1 Co at 1.93 Å, 1 K at 3.10 Å
O ×2 at 0.7157 0.2410 0.9386; neighbours 1 S at 1.52 Å, 1 Co at 1.93 Å, 2 K at 2.86–3.33 Å
O ×2 at 0.2541 0.3344 0.4851; neighbours 1 S at 1.51 Å, 1 Co at 1.92 Å, 1 K at 2.94 Å
O ×2 at 0.2524 0.1732 0.9832; neighbours 1 S at 1.52 Å, 1 Co at 1.90 Å, 1 K at 2.73 Å
O ×2 at 0.0770 0.5173 0.3246; neighbours 1 S at 1.44 Å, 2 K at 2.64–2.80 Å
O ×2 at 0.5255 0.0883 0.8227; neighbours 1 S at 1.44 Å, 3 K at 2.79–3.30 Å
O ×2 at 0.4373 0.6553 0.3886; neighbours 1 Co at 1.70 Å, 2 K at 2.93–3.09 Å
O ×2 at 0.1205 0.9145 0.8864; neighbours 1 Co at 1.71 Å, 3 K at 2.91–3.09 Å
Volume 207.9 Å³ per formula unit, formation energy -2043 kJ/mol